# Crystal structure (calculated, ±0.03 eV per atom)

Sr3CaFe4O12
Space group Pm (No. 6), 20 atoms in the conventional cell
Cell: a = 5.379 Å, b = 7.598 Å, c = 5.384 Å, β = 90.12 °
Sr ×1 at 0.4993 0.0000 0.5010
Sr ×1 at 0.5003 0.5000 0.4999
Sr ×1 at 0.9998 0.0000 0.9999
Ca ×1 at 0.0021 0.5000 0.9978
Fe ×2 at 0.0001 0.7484 0.5001
Fe ×2 at 0.5000 0.7484 0.9998
O ×2 at 0.2488 0.7422 0.2492
O ×2 at 0.2486 0.7604 0.7513
O ×2 at 0.7551 0.2672 0.2450
O ×2 at 0.7497 0.2483 0.7497
O ×1 at 0.4867 0.5000 0.9838
O ×1 at 0.9917 0.0000 0.4846
O ×1 at 0.0080 0.5000 0.5262
O ×1 at 0.5075 0.0000 0.0168
Volume 220.1 Å³ per formula unit, formation energy -44.79 eV per formula unit